Mg14MnCo polymorphs (computed, ±2 kcal/mol)

1) P-6m2, 334.4 Å³ per formula unit, relative energy 2.5 kcal/mol; a = 6.238 Å, c = 9.925 Å
   Mg: 10 to 12 Mg at 3.00–3.24 Å, 0 to 2 Mn at 3.09–3.12 Å, 0 to 2 Co at 2.96–3.12 Å
   Mn: 12 Mg at 3.09–3.12 Å
   Co: 12 Mg at 2.96–3.12 Å
2) Amm2, 334.2 Å³ per formula unit, relative energy 0.0 kcal/mol; a = 9.952 Å, b = 6.219 Å, c = 10.801 Å
   Mg: 8 to 12 Mg at 2.98–3.25 Å, 0 to 2 Mn at 2.92–3.20 Å, 0 to 2 Co at 2.89–3.20 Å
   Mn: 10 Mg at 2.92–3.20 Å, 2 Co at 3.11 Å
   Co: 10 Mg at 2.89–3.20 Å, 2 Mn at 3.11 Å

Mg14MnCu polymorphs

a) Amm2, 338.7 Å³ per formula unit, relative energy 0.2 kcal/mol; a = 9.996 Å, b = 6.275 Å, c = 10.799 Å
   Mg: 8 to 12 Mg at 3.01–3.24 Å, 0 to 2 Mn at 2.95–3.20 Å, 0 to 2 Cu at 2.93–3.19 Å
   Mn: 10 Mg at 2.95–3.20 Å, 2 Cu at 3.14 Å
   Cu: 10 Mg at 2.93–3.19 Å, 2 Mn at 3.14 Å

b) P-6m2, 337.3 Å³ per formula unit, relative energy 0.0 kcal/mol; a = 6.250 Å, c = 9.968 Å
   Mg: 10 to 12 Mg at 3.02–3.23 Å, 0 to 2 Mn at 3.08–3.13 Å, 0 to 2 Cu at 3.00–3.13 Å
   Mn: 12 Mg at 3.08–3.13 Å
   Cu: 12 Mg at 3.00–3.13 Å

Mg14MnSb polymorphs (±10 kJ/mol)

A) Amm2, 354.5 Å³ per formula unit, energy above the lowest 6.7 kJ/mol
   Mg: 8 to 12 Mg at 3.10–3.21 Å, 0 to 2 Mn at 3.10–3.19 Å, 0 to 2 Sb at 3.13–3.18 Å
   Mn: 10 Mg at 3.10–3.19 Å, 2 Sb at 3.15 Å
   Sb: 10 Mg at 3.13–3.18 Å, 2 Mn at 3.15 Å
B) P-6m2, 352.9 Å³ per formula unit, energy above the lowest 0.0 kJ/mol
   Mg: 10 to 12 Mg at 3.10–3.19 Å, 0 to 2 Mn at 3.09–3.16 Å, 0 to 2 Sb at 3.16–3.18 Å
   Mn: 12 Mg at 3.09–3.16 Å
   Sb: 12 Mg at 3.16–3.18 Å